## Relaxed crystal structures (computed, from a machine-learned potential, ±1.2 kcal/mol per atom)

Sr3Ta
Space group I4/mmm (No. 139), 8 atoms in the conventional cell
Cell: a = 5.434 Å, c = 10.386 Å
Sr ×4 at 0.0000 0.5000 0.2500; neighbours 4 Ta at 3.76 Å, 8 Sr at 3.76–3.84 Å
Sr ×2 at 0.5000 0.5000 0.0000; neighbours 8 Sr at 3.76 Å, 4 Ta at 3.84 Å
Ta ×2 at 0.5000 0.5000 0.5000; neighbours 12 Sr at 3.76–3.84 Å
Volume 153.3 Å³ per formula unit, formation energy 90 kcal/mol
Same arrangement of atoms: Na3W, K3Ta, Ir3Rh, SmEr3

Ce2TeO2
Space group I4/mmm (No. 139), 10 atoms in the conventional cell
Cell: a = 4.048 Å, c = 12.817 Å
Ce ×4 at 0.0000 0.0000 0.6575; neighbours 4 O at 2.35 Å, 4 Te at 3.50 Å
Te ×2 at 0.0000 0.0000 0.0000; neighbours 8 Ce at 3.50 Å
O ×4 at 0.5000 0.0000 0.7500; neighbours 4 Ce at 2.35 Å
Volume 105.0 Å³ per formula unit, formation energy -380 kcal/mol
Same arrangement of atoms: Eu2SeO2